# Median bond lengths in relaxed crystals (calculated)

bond	neighbours	average length, median (Å)	average length, middle 80% (Å)	crystals	example
B–F	3	1.31	1.31–1.31	6	BF3
In–F	3	2.26	2.21–2.64	6	In3AsF6
Tl–F	3	2.82	2.54–2.87	18	Tl2Be3Co2F12